# Relaxed crystal structures (calculated, machine-learned potential, ±0.05 eV/atom)

CaZrO3
Space group Pm-3m (No. 221), 5 atoms in the conventional cell
Cell: a = 4.096 Å
Ca ×1 at 0.5000 0.5000 0.5000; neighbours 12 O at 2.90 Å
Zr ×1 at 0.0000 0.0000 0.0000; neighbours 6 O at 2.05 Å
O ×3 at 0.0000 0.0000 0.5000; neighbours 2 Zr at 2.05 Å, 4 Ca at 2.90 Å
Volume 68.7 Å³ per formula unit, formation energy -3.467 eV/atom
Same arrangement of atoms: SmTiO3, NaAsO3, BiSiO3, SrIrO3

CaZr4O9
Space group P-1 (No. 2), 112 atoms in the conventional cell
Cell: a = 11.451 Å, b = 11.469 Å, c = 12.023 Å, α = 67.77 °, β = 67.57 °, γ = 78.71 °
Ca ×2 at 0.0648 0.9350 0.7483; neighbours 8 O at 2.27–2.53 Å
Ca ×2 at 0.4362 0.5618 0.2536; neighbours 8 O at 2.32–2.63 Å
Ca ×2 at 0.8873 0.5136 0.6488; neighbours 8 O at 2.31–2.63 Å
Ca ×2 at 0.4875 0.1138 0.8494; neighbours 8 O at 2.31–2.66 Å
Zr ×2 at 0.1167 0.2557 0.6505; neighbours 7 O at 2.02–2.24 Å
Zr ×2 at 0.3590 0.2497 0.3796; neighbours 7 O at 2.07–2.28 Å
Zr ×2 at 0.0119 0.6153 0.8252; neighbours 7 O at 2.07–2.54 Å
Zr ×2 at 0.5778 0.2078 0.0476; neighbours 6 O at 1.99–2.20 Å
Zr ×2 at 0.7483 0.6414 0.1230; neighbours 7 O at 2.09–2.28 Å
Zr ×2 at 0.1854 0.8123 0.2530; neighbours 6 O at 2.04–2.12 Å
Zr ×2 at 0.4883 0.3329 0.5489; neighbours 7 O at 2.07–2.31 Å
Zr ×2 at 0.2122 0.5811 0.5499; neighbours 6 O at 2.03–2.12 Å
Zr ×2 at 0.3349 0.4815 0.0516; neighbours 7 O at 2.06–2.28 Å
Zr ×2 at 0.2532 0.1164 0.1503; neighbours 7 O at 2.05–2.25 Å
Zr ×2 at 0.6815 0.3061 0.2271; neighbours 7 O at 2.04–2.71 Å
Zr ×2 at 0.0636 0.6970 0.0519; neighbours 7 O at 2.10–2.21 Å
Zr ×2 at 0.6215 0.0039 0.3282; neighbours 8 O at 2.04–2.96 Å
Zr ×2 at 0.6971 0.0669 0.5526; neighbours 7 O at 2.10–2.24 Å
Zr ×2 at 0.8482 0.9386 0.0646; neighbours 7 O at 2.10–2.26 Å
Zr ×2 at 0.0636 0.1532 0.4326; neighbours 7 O at 2.11–2.28 Å
O ×2 at 0.6805 0.7307 0.4410; neighbours 4 Zr at 2.12–2.96 Å
O ×2 at 0.2638 0.1305 0.3275; neighbours 4 Zr at 2.17–2.28 Å
O ×2 at 0.3248 0.9601 0.8767; neighbours 3 Zr at 2.10–2.19 Å, 1 Ca at 2.66 Å
O ×2 at 0.1048 0.9543 0.5234; neighbours 3 Zr at 2.10–2.28 Å, 1 Ca at 2.49 Å
O ×2 at 0.5401 0.1932 0.2421; neighbours 4 Zr at 2.15–2.26 Å
O ×2 at 0.0978 0.4455 0.5781; neighbours 2 Zr at 2.02–2.08 Å, 2 Ca at 2.31–2.53 Å
O ×2 at 0.1207 0.5060 0.1414; neighbours 3 Zr at 2.08–2.28 Å, 1 Ca at 2.41 Å
O ×2 at 0.8702 0.7376 0.1711; neighbours 4 Zr at 2.19–2.28 Å
O ×2 at 0.6710 0.5798 0.7620; neighbours 2 Zr at 2.06–2.12 Å, 2 Ca at 2.32–2.46 Å
O ×2 at 0.8768 0.2817 0.1494; neighbours 3 Zr at 2.07–2.18 Å, 1 Ca at 2.41 Å
O ×2 at 0.5141 0.3435 0.3623; neighbours 3 Zr at 2.08–2.16 Å, 1 Ca at 2.51 Å
O ×2 at 0.2188 0.6341 0.3665; neighbours 2 Zr at 2.03 Å, 2 Ca at 2.36–2.49 Å
O ×2 at 0.9251 0.2789 0.7873; neighbours 3 Zr at 2.07–2.22 Å, 1 Ca at 2.63 Å
O ×2 at 0.0373 0.6728 0.6255; neighbours 3 Zr at 2.11–2.15 Å, 1 Ca at 2.61 Å
O ×2 at 0.1929 0.5356 0.7439; neighbours 4 Zr at 2.12–2.71 Å
O ×2 at 0.0737 0.1909 0.2387; neighbours 3 Zr at 2.10–2.22 Å, 1 Ca at 2.27 Å
O ×2 at 0.8104 0.9272 0.2607; neighbours 3 Zr at 2.13–2.19 Å, 1 Ca at 2.28 Å
O ×2 at 0.2754 0.3166 0.0574; neighbours 3 Zr at 2.10–2.16 Å
O ×2 at 0.9933 0.1481 0.6271; neighbours 3 Zr at 2.09–2.20 Å, 1 Ca at 2.49 Å
O ×2 at 0.1639 0.2740 0.4556; neighbours 3 Zr at 2.07–2.13 Å, 1 Ca at 2.35 Å
O ×2 at 0.4467 0.0960 0.0754; neighbours 2 Zr at 2.01–2.05 Å, 2 Ca at 2.31–2.51 Å
O ×2 at 0.1461 0.9917 0.1287; neighbours 3 Zr at 2.12–2.20 Å, 1 Ca at 2.48 Å
O ×2 at 0.6009 0.9399 0.5257; neighbours 4 Zr at 2.09–2.61 Å
O ×2 at 0.0467 0.8948 0.9758; neighbours 3 Zr at 2.10–2.26 Å, 1 Ca at 2.53 Å
O ×2 at 0.3163 0.7353 0.5012; neighbours 3 Zr at 2.10–2.15 Å
O ×2 at 0.3958 0.5135 0.4874; neighbours 3 Zr at 2.05–2.22 Å, 1 Ca at 2.52 Å
O ×2 at 0.4220 0.3261 0.7373; neighbours 2 Zr at 2.07–2.11 Å, 2 Ca at 2.32–2.42 Å
O ×2 at 0.7276 0.3151 0.0296; neighbours 4 Zr at 2.19–2.25 Å
O ×2 at 0.7268 0.8372 0.0444; neighbours 3 Zr at 2.09–2.12 Å, 1 Ca at 2.36 Å
O ×2 at 0.4826 0.6059 0.0097; neighbours 3 Zr at 2.05–2.21 Å, 1 Ca at 2.63 Å
O ×2 at 0.2839 0.8722 0.6493; neighbours 3 Zr at 2.09–2.19 Å, 1 Ca at 2.43 Å
O ×2 at 0.3510 0.5060 0.8629; neighbours 3 Zr at 2.04–2.14 Å, 1 Ca at 2.45 Å
O ×2 at 0.5037 0.1164 0.6454; neighbours 3 Zr at 2.04–2.31 Å, 1 Ca at 2.38 Å
O ×2 at 0.6368 0.2236 0.8644; neighbours 2 Zr at 1.99–2.06 Å, 2 Ca at 2.41–2.50 Å
O ×2 at 0.7197 0.0712 0.7184; neighbours 3 Zr at 2.07–2.18 Å, 1 Ca at 2.58 Å
O ×2 at 0.9392 0.5995 0.0260; neighbours 4 Zr at 2.11–2.54 Å
Volume 168.6 Å³ per formula unit, formation energy -3.753 eV/atom

Ca3Zr2O7
Space group Cmcm (No. 63), 48 atoms in the conventional cell
Cell: a = 19.812 Å, b = 5.739 Å, c = 5.713 Å
Ca ×8 at 0.3082 0.7566 0.2500; neighbours 8 O at 2.22–3.03 Å
Ca ×4 at 0.0000 0.2762 0.2500; neighbours 7 O at 2.34–2.97 Å
Zr ×8 at 0.3986 0.7457 0.7500; neighbours 6 O at 2.06–2.11 Å
O ×8 at 0.1266 0.0000 0.5000; neighbours 2 Zr at 2.07 Å, 2 Ca at 2.43 Å
O ×8 at 0.2994 0.8513 0.7500; neighbours 1 Zr at 2.06 Å, 4 Ca at 2.22–2.91 Å
O ×8 at 0.4234 0.0000 0.5000; neighbours 2 Zr at 2.10 Å, 4 Ca at 2.45–3.03 Å
O ×4 at 0.5000 0.6323 0.7500; neighbours 2 Zr at 2.11 Å, 3 Ca at 2.34–2.97 Å
Volume 162.4 Å³ per formula unit, formation energy -3.538 eV/atom

CaZr4O9
Space group C2 (No. 5), 56 atoms in the conventional cell
Cell: a = 30.208 Å, b = 3.384 Å, c = 6.530 Å, β = 94.38 °
Ca ×2 at 0.0000 0.4946 0.5000; neighbours 6 O at 2.26–2.41 Å
Ca ×2 at 0.0000 0.2860 0.0000; neighbours 6 O at 2.26–3.09 Å
Zr ×4 at 0.9062 0.9860 0.3045; neighbours 7 O at 2.03–2.42 Å
Zr ×4 at 0.8961 0.4956 0.7769; neighbours 7 O at 2.08–2.28 Å
Zr ×4 at 0.8000 0.4891 0.0941; neighbours 8 O at 2.02–2.75 Å
Zr ×4 at 0.7986 0.9899 0.6125; neighbours 8 O at 2.05–2.78 Å
O ×4 at 0.9252 0.4877 0.4970; neighbours 3 Zr at 2.09–2.16 Å, 1 Ca at 2.26 Å
O ×4 at 0.5277 0.4806 0.7301; neighbours 1 Zr at 2.03 Å, 4 Ca at 2.26–3.09 Å
O ×4 at 0.9344 0.9934 0.8539; neighbours 2 Zr at 2.08 Å, 1 Ca at 2.35 Å
O ×4 at 0.6089 0.9879 0.8882; neighbours 4 Zr at 2.13–2.75 Å
O ×4 at 0.6343 0.4900 0.4156; neighbours 4 Zr at 2.05–2.28 Å
O ×4 at 0.7313 0.4900 0.1097; neighbours 4 Zr at 2.08–2.31 Å
O ×4 at 0.6728 0.9904 0.1922; neighbours 4 Zr at 2.10–2.25 Å
O ×4 at 0.8268 0.9891 0.2175; neighbours 4 Zr at 2.02–2.78 Å
O ×4 at 0.7197 0.9898 0.5562; neighbours 4 Zr at 2.07–2.40 Å
Volume 166.4 Å³ per formula unit, formation energy -3.654 eV/atom

CaOs3
Space group Pmma (No. 51), 8 atoms in the conventional cell
Cell: a = 4.383 Å, b = 6.866 Å, c = 4.777 Å
Ca ×2 at 0.2500 0.5000 0.7855; neighbours 10 Os at 2.98–3.48 Å, 6 Ca at 3.00–4.38 Å
Os ×4 at 0.7500 0.1847 0.6429; neighbours 7 Os at 2.54–2.74 Å, 4 Ca at 2.98–3.48 Å
Os ×2 at 0.7500 0.0000 0.1384; neighbours 10 Os at 2.56–2.74 Å, 2 Ca at 3.45 Å
Volume 71.9 Å³ per formula unit, formation energy 0.609 eV/atom

Ca3Os
Space group Fm-3m (No. 225), 16 atoms in the conventional cell
Cell: a = 7.407 Å
Ca ×8 at 0.7500 0.7500 0.7500; neighbours 4 Os at 3.21 Å, 10 Ca at 3.21–3.70 Å
Ca ×4 at 0.0000 0.5000 0.5000; neighbours 8 Ca at 3.21 Å, 6 Os at 3.70 Å
Os ×4 at 0.0000 0.5000 0.0000; neighbours 14 Ca at 3.21–3.70 Å
Volume 101.6 Å³ per formula unit, formation energy 0.582 eV/atom
Same arrangement of atoms: Na3Co, Nb3Fe, KYb3, Tc3Te

CaP3
Space group P-1 (No. 2), 8 atoms in the conventional cell
Cell: a = 5.560 Å, b = 5.592 Å, c = 5.636 Å, α = 69.61 °, β = 79.64 °, γ = 75.09 °
Ca ×2 at 0.6786 0.6424 0.6401; neighbours 9 P at 2.90–3.38 Å, 4 Ca at 3.67–4.14 Å
P ×2 at 0.5978 0.7964 0.0959; neighbours 2 P at 2.19–2.23 Å, 3 Ca at 2.91–3.03 Å
P ×2 at 0.0042 0.1990 0.9982; neighbours 3 P at 2.19–2.23 Å, 2 Ca at 3.00–3.38 Å
P ×2 at 0.1313 0.8240 0.6047; neighbours 2 P at 2.20–2.22 Å, 4 Ca at 2.90–3.22 Å
Volume 79.0 Å³ per formula unit, formation energy -0.716 eV/atom

Ca3P2
Space group Cm (No. 8), 10 atoms in the conventional cell
Cell: a = 14.149 Å, b = 5.429 Å, c = 4.534 Å, β = 91.46 °
Ca ×2 at 0.5201 0.0000 0.4933; neighbours 4 P at 2.81–2.96 Å, 7 Ca at 3.63–4.39 Å
Ca ×2 at 0.5822 0.5000 0.9987; neighbours 4 P at 2.78–2.90 Å, 4 Ca at 3.64 Å
Ca ×2 at 0.2765 0.5000 0.5142; neighbours 3 P at 2.71–2.85 Å, 3 Ca at 3.63–4.39 Å
P ×2 at 0.6542 0.0000 0.0046; neighbours 6 Ca at 2.85–2.96 Å
P ×2 at 0.4677 0.5000 0.4892; neighbours 5 Ca at 2.71–2.81 Å
Volume 174.1 Å³ per formula unit, formation energy -1.052 eV/atom

* * *

# Relaxed crystal structures (±5 kJ/mol per atom)

CaPS3
Space group P2_1/c (No. 14), 20 atoms in the conventional cell
Cell: a = 6.507 Å, b = 7.248 Å, c = 11.019 Å, β = 123.99 °
Ca ×4 at 0.7873 0.3822 0.7475; neighbours 8 S at 2.86–3.16 Å
P ×4 at 0.1346 0.3910 0.5660; neighbours 3 S at 2.01 Å, 1 P at 2.20 Å
S ×4 at 0.9158 0.3078 0.0655; neighbours 1 P at 2.02 Å, 3 Ca at 2.91–3.16 Å
S ×4 at 0.3828 0.9938 0.2613; neighbours 1 P at 2.01 Å, 2 Ca at 2.86–2.92 Å
S ×4 at 0.2772 0.1945 0.9531; neighbours 1 P at 2.02 Å, 3 Ca at 3.01–3.13 Å
Volume 107.7 Å³ per formula unit, formation energy -608 kJ/mol

---

Ca3SbP
Space group Cm (No. 8), 10 atoms in the conventional cell
Cell: a = 14.181 Å, b = 4.459 Å, c = 5.619 Å, β = 103.23 °
Ca ×2 at 0.5763 0.0000 0.9571; neighbours 2 P at 2.86 Å, 2 Sb at 3.05–3.06 Å, 7 Ca at 3.70–4.37 Å
Ca ×2 at 0.8091 0.5000 0.7442; neighbours 2 P at 2.95 Å, 2 Sb at 3.13 Å, 6 Ca at 3.70–4.37 Å
Ca ×2 at 0.5052 0.5000 0.4132; neighbours 2 P at 2.92 Å, 2 Sb at 3.12 Å, 7 Ca at 3.71–4.30 Å
Sb ×2 at 0.6631 0.0000 0.5057; neighbours 6 Ca at 3.05–3.13 Å
P ×2 at 0.4467 0.5000 0.8799; neighbours 6 Ca at 2.86–2.95 Å
Volume 172.9 Å³ per formula unit, formation energy -499 kJ/mol